## Crystal structure (calculated, ±1.5 kcal/mol per atom)

### PuH4CP2O7
Space group P-1 (No. 2), 60 atoms in the conventional cell
Cell: a = 8.632 Å, b = 8.681 Å, c = 9.521 Å, α = 71.19 °, β = 72.55 °, γ = 82.73 °
Pu ×2 at 0.6952 0.9576 0.2132; neighbours 7 O at 2.21–2.44 Å
Pu ×2 at 0.1755 0.4303 0.2193; neighbours 7 O at 2.19–2.52 Å
P ×2 at 0.5199 0.2718 0.3903; neighbours 3 O at 1.52 Å, 1 C at 1.80 Å
P ×2 at 0.2755 0.0258 0.1863; neighbours 3 O at 1.52 Å, 1 C at 1.80 Å
P ×2 at 0.9787 0.2299 0.6272; neighbours 3 O at 1.52 Å, 1 C at 1.79 Å
P ×2 at 0.2298 0.4584 0.8297; neighbours 3 O at 1.52 Å, 1 C at 1.80 Å
H ×2 at 0.7079 0.2232 0.6233; neighbours 1 C at 1.09 Å
H ×2 at 0.8312 0.0795 0.5402; neighbours 1 C at 1.09 Å
H ×2 at 0.6940 0.4319 0.4386; neighbours 1 C at 1.09 Å
H ×2 at 0.5356 0.5477 0.3694; neighbours 1 C at 1.09 Å
H ×2 at 0.9368 0.2017 0.9521; neighbours 1 O at 0.97 Å
H ×2 at 0.3608 0.7540 0.0846; neighbours 1 O at 0.97 Å
H ×2 at 0.4987 0.6161 0.0752; neighbours 1 O at 0.97 Å
H ×2 at 0.9853 0.1833 0.1041; neighbours 1 O at 0.97 Å
C ×2 at 0.8048 0.1305 0.6363; neighbours 2 H at 1.09 Å, 2 P at 1.79 Å
C ×2 at 0.6274 0.4521 0.3528; neighbours 2 H at 1.09 Å, 2 P at 1.80 Å
O ×2 at 0.0761 0.6713 0.2589; neighbours 1 P at 1.52 Å, 1 Pu at 2.26 Å
O ×2 at 0.3864 0.3235 0.3086; neighbours 1 P at 1.52 Å, 1 Pu at 2.21 Å
O ×2 at 0.4511 0.0456 0.1780; neighbours 1 P at 1.52 Å, 1 Pu at 2.23 Å
O ×2 at 0.9352 0.4554 0.1693; neighbours 1 P at 1.52 Å, 1 Pu at 2.23 Å
O ×2 at 0.7340 0.0319 0.9458; neighbours 1 P at 1.52 Å, 1 Pu at 2.34 Å
O ×2 at 0.0372 0.3394 0.4620; neighbours 1 P at 1.52 Å, 1 Pu at 2.19 Å
O ×2 at 0.8940 0.8997 0.3288; neighbours 1 P at 1.52 Å, 1 Pu at 2.23 Å
O ×2 at 0.1709 0.1807 0.1937; neighbours 1 P at 1.53 Å, 1 Pu at 2.26 Å
O ×2 at 0.7721 0.7207 0.1603; neighbours 1 P at 1.53 Å, 1 Pu at 2.25 Å
O ×2 at 0.9056 0.1558 0.0635; neighbours 2 H at 0.97 Å, 1 Pu at 2.44 Å
O ×2 at 0.2910 0.4751 0.9593; neighbours 1 P at 1.53 Å, 1 Pu at 2.29 Å
O ×2 at 0.5500 0.7892 0.4346; neighbours 1 P at 1.53 Å, 1 Pu at 2.25 Å
O ×2 at 0.3887 0.6404 0.1307; neighbours 2 H at 0.97 Å, 1 Pu at 2.52 Å
O ×2 at 0.6401 0.1481 0.3312; neighbours 1 P at 1.52 Å, 1 Pu at 2.21 Å
Volume 161.0 Å³ per formula unit, formation energy -672 kcal/mol